Crystal structures (computed, ±0.03 eV/atom)

KNa2RuF6
Space group R-3 (No. 148), 30 atoms in the conventional cell
Cell: a = 5.609 Å, c = 17.857 Å
K ×3 at 0.6667 0.3333 0.8333
Na ×6 at 0.3333 0.6667 0.9789
Ru ×3 at 0.0000 0.0000 0.0000
F ×18 at 0.3711 0.3874 0.7269
Volume 162.2 Å³ per formula unit, formation energy -2.524 eV/atom

K2NaSbF6
Space group Fm-3m (No. 225), 40 atoms in the conventional cell
Cell: a = 8.742 Å
K ×8 at 0.7500 0.7500 0.2500
Na ×4 at 0.5000 0.5000 0.0000
Sb ×4 at 0.5000 0.0000 0.0000
F ×24 at 0.7474 0.0000 0.0000
Volume 167.0 Å³ per formula unit, formation energy -2.715 eV/atom
Same arrangement of atoms: K2LiAuF6, K2AgPrCl6, Sr2DyNbO6, Sr2EuNbO6

K2NaScF6
Space group Fm-3m (No. 225), 40 atoms in the conventional cell
Cell: a = 8.408 Å
K ×8 at 0.7500 0.2500 0.2500
Na ×4 at 0.0000 0.5000 0.5000
Sc ×4 at 0.0000 0.5000 0.0000
F ×24 at 0.0000 0.5000 0.2377
Volume 148.6 Å³ per formula unit, formation energy -3.592 eV/atom
Same arrangement of atoms: K2NaCrF6, Cs2AgCeCl6, Eu2DyWO6, Eu2ZrVO6

KNa2ScF6
Space group Fm-3m (No. 225), 40 atoms in the conventional cell
Cell: a = 8.852 Å
K ×4 at 0.0000 0.0000 0.0000
Na ×8 at 0.7500 0.2500 0.7500
Sc ×4 at 0.0000 0.0000 0.5000
F ×24 at 0.7252 0.0000 0.0000
Volume 173.4 Å³ per formula unit, formation energy -3.334 eV/atom

K2NaTiF6
Space group I4/mmm (No. 139), 20 atoms in the conventional cell
Cell: a = 5.927 Å, c = 8.200 Å
K ×4 at 0.5000 0.0000 0.7500
Na ×2 at 0.0000 0.0000 0.5000
Ti ×2 at 0.0000 0.0000 0.0000
F ×4 at 0.0000 0.0000 0.2325
F ×8 at 0.2631 0.2631 0.5000
Volume 144.0 Å³ per formula unit, formation energy -3.343 eV/atom
Same arrangement of atoms: Sr2CrSnO6, K2AgTiF6, Rb2LiMnF6, Rb2LiNbF6

K2NaTlF6
Space group Fm-3m (No. 225), 40 atoms in the conventional cell
Cell: a = 8.626 Å
K ×8 at 0.7500 0.7500 0.2500
Na ×4 at 0.0000 0.0000 0.0000
Tl ×4 at 0.5000 0.5000 0.5000
F ×24 at 0.2463 0.0000 0.5000
Volume 160.5 Å³ per formula unit, formation energy -2.615 eV/atom
Same arrangement of atoms: Cs2RbCeCl6, Ba2ScUO6, Ba2YRuO6, Cs2CuYF6

KNbF6
Space group P4_2/mcm (No. 132), 16 atoms in the conventional cell
Cell: a = 5.212 Å, c = 9.581 Å
K ×2 at 0.0000 0.0000 0.2500
Nb ×2 at 0.5000 0.5000 0.0000
F ×4 at 0.2421 0.7579 0.0000
F ×8 at 0.6823 0.6823 0.1383
Volume 130.1 Å³ per formula unit, formation energy -3.271 eV/atom
Same arrangement of atoms: KBiF6

K2NbF7
Space group P2_1/c (No. 14), 40 atoms in the conventional cell
Cell: a = 5.740 Å, b = 12.558 Å, c = 8.428 Å, β = 90.01 °
K ×4 at 0.7636 0.7823 0.4441
K ×4 at 0.2371 0.9400 0.1794
Nb ×4 at 0.2740 0.6283 0.2196
F ×4 at 0.5655 0.5767 0.1293
F ×4 at 0.1915 0.6237 0.9986
F ×4 at 0.2098 0.4773 0.2099
F ×4 at 0.0443 0.7564 0.6974
F ×4 at 0.4631 0.7425 0.7066
F ×4 at 0.0434 0.8928 0.8883
F ×4 at 0.4663 0.8904 0.9088
Volume 151.9 Å³ per formula unit, formation energy -3.276 eV/atom

* * *

Crystal structure (±3 kJ/mol per atom)

### KNdF4
Space group Pnma (No. 62), 24 atoms in the conventional cell
Cell: a = 6.181 Å, b = 3.716 Å, c = 15.448 Å
K ×4 at 0.7223 0.7500 0.2024; neighbours 9 F at 2.57–3.28 Å
Nd ×4 at 0.2513 0.7500 0.5613; neighbours 9 F at 2.28–2.49 Å
F ×4 at 0.6030 0.7500 0.3653; neighbours 2 Nd at 2.36 Å, 2 K at 2.57–2.62 Å
F ×4 at 0.6371 0.7500 0.5363; neighbours 3 Nd at 2.42–2.49 Å, 2 K at 3.28 Å
F ×4 at 0.5043 0.7500 0.0589; neighbours 3 Nd at 2.40–2.44 Å, 1 K at 2.59 Å
F ×4 at 0.5889 0.7500 0.8060; neighbours 1 Nd at 2.28 Å, 4 K at 2.68–2.72 Å
Volume 88.7 Å³ per formula unit, formation energy -2296 kJ/mol